TbB4 polymorphs (calculated, ±7 meV/atom)

A) P4/mbm, 75.2 Å³ per formula unit, energy above the lowest 1213 meV/atom; a = 8.479 Å, c = 4.187 Å
   Tb (0.140, 0.640, 0.000): 8 B at 2.58–2.79 Å, 7 Tb at 3.36–4.63 Å
   B (0.372, 0.444, 0.000): 4 B at 1.68–1.75 Å, 2 Tb at 2.58 Å
   B (0.000, 0.000, 0.308): 5 B at 1.61–1.75 Å
   B (0.565, 0.065, 0.500): 1 B at 1.55 Å, 4 Tb at 2.79 Å
B) P4/mbm, 50.4 Å³ per formula unit, energy above the lowest 0 meV/atom; a = 7.091 Å, c = 4.010 Å
   Tb (0.817, 0.317, 0.000): 18 B at 2.72–3.06 Å, 7 Tb at 3.67–4.01 Å
   B (0.824, 0.038, 0.500): 5 B at 1.71–1.81 Å, 4 Tb at 2.73–2.82 Å
   B (0.000, 0.000, 0.797): 5 B at 1.63–1.75 Å, 4 Tb at 2.72 Å
   B (0.587, 0.087, 0.500): 3 B at 1.71–1.74 Å, 6 Tb at 2.85–3.06 Å

* * *

TbBi3 polymorphs (±3 kJ/mol)

a) Imm2, 119.5 Å³ per formula unit, energy above the lowest 18.1 kJ/mol
   Tb: 8 Bi at 3.23–3.32 Å, 2 Tb at 3.57 Å
   Bi: 5 Bi at 3.04–3.62 Å, 3 Tb at 3.29–3.32 Å
   Bi: 8 Bi at 3.04–3.62 Å, 2 Tb at 3.23 Å

b) P6_3/mmc, 116.3 Å³ per formula unit, energy above the lowest 9.7 kJ/mol
   Tb: 12 Bi at 3.37–3.50 Å
   Bi: 8 Bi at 3.23–3.59 Å, 4 Tb at 3.37–3.50 Å

c) I4/mmm, 115.2 Å³ per formula unit, energy above the lowest 0.0 kJ/mol
   Tb: 12 Bi at 3.24–3.57 Å, 4 Tb at 4.58 Å
   Bi: 8 Bi at 3.24–3.57 Å, 4 Tb at 3.57 Å
   Bi: 4 Tb at 3.24 Å, 8 Bi at 3.57 Å

* * *

TbCO4 polymorphs (±7 meV/atom)

a) P2_12_12_1, 72.7 Å³ per formula unit, energy above the lowest 110 meV/atom
   Tb: 10 O at 2.25–3.13 Å
   C: 3 O at 1.27–1.29 Å
   O: 2 to 3 Tb at 2.25–3.13 Å, 0 to 1 C at 1.27–1.29 Å
b) P-6, 61.0 Å³ per formula unit, energy above the lowest 0 meV/atom
   Tb: 11 O at 2.14–3.15 Å
   C: 3 O at 1.26–1.28 Å
   O: 0 to 1 C at 1.26–1.28 Å, 2 to 3 Tb at 2.14–3.15 Å

* * *

TbCd3 polymorphs

1) Cmcm, 91.2 Å³ per formula unit, energy above the lowest 0 meV/atom; a = 6.810 Å, b = 11.013 Å, c = 4.865 Å
   Tb (0.500, 0.147, 0.750): 12 Cd at 3.15–3.42 Å, 6 Tb at 4.04–4.76 Å
   Cd (0.779, 0.911, 0.750): 7 Cd at 3.00–3.26 Å, 4 Tb at 3.15–3.28 Å
   Cd (0.500, 0.671, 0.750): 8 Cd at 3.00–3.26 Å, 4 Tb at 3.15–3.42 Å

2) P6_3/mmc, 90.9 Å³ per formula unit, energy above the lowest 0 meV/atom; a = 6.542 Å, c = 4.905 Å
   Tb (0.667, 0.333, 0.250): 12 Cd at 3.14–3.27 Å, 6 Tb at 4.50 Å
   Cd (0.679, 0.839, 0.250): 8 Cd at 3.05–3.39 Å, 4 Tb at 3.14–3.27 Å